## Relaxed crystal structures (calculated, ±0.03 eV per atom)

### Mn15Br6O20
Space group Fm-3m (No. 225), 164 atoms in the conventional cell
Cell: a = 12.999 Å
Mn ×48 at 0.1753 0.0000 0.6753
Mn ×8 at 0.2500 0.7500 0.2500
Mn ×4 at 0.5000 0.0000 0.0000
Br ×24 at 0.0000 0.0000 0.8019
O ×32 at 0.6004 0.1004 0.8996
O ×48 at 0.7500 0.2500 0.9000
Volume 549.1 Å³ per formula unit, formation energy -75.40 eV per formula unit

### Mn2BrO3
Space group Pnma (No. 62), 24 atoms in the conventional cell
Cell: a = 5.828 Å, b = 6.600 Å, c = 8.350 Å
Mn ×4 at 0.5000 0.5000 0.0000
Mn ×4 at 0.6787 0.7500 0.7501
Br ×4 at 0.8532 0.2500 0.9571
O ×4 at 0.6729 0.7500 0.9770
O ×8 at 0.9356 0.5619 0.7228
Volume 80.3 Å³ per formula unit, formation energy -9.38 eV per formula unit